Crystal structures (calculated, ±0.7 kcal/mol per atom)

CrP2O6
Space group P-1 (No. 2), 18 atoms in the conventional cell
Cell: a = 4.935 Å, b = 6.460 Å, c = 7.085 Å, α = 84.09 °, β = 76.51 °, γ = 76.03 °
Cr ×2 at 0.2592 0.8886 0.1146; neighbours 6 O at 2.01–2.49 Å
P ×2 at 0.2359 0.3767 0.2033; neighbours 4 O at 1.48–1.58 Å
P ×2 at 0.7367 0.1914 0.3775; neighbours 4 O at 1.47–1.61 Å
O ×2 at 0.3376 0.1947 0.0675; neighbours 1 P at 1.51 Å, 2 Cr at 2.08 Å
O ×2 at 0.8413 0.0395 0.2170; neighbours 1 P at 1.50 Å, 2 Cr at 2.05–2.49 Å
O ×2 at 0.1924 0.5940 0.1104; neighbours 1 P at 1.48 Å, 1 Cr at 2.01 Å
O ×2 at 0.6858 0.1132 0.5818; neighbours 1 P at 1.47 Å, 1 Cr at 2.23 Å
O ×2 at 0.4536 0.3567 0.3398; neighbours 2 P at 1.58–1.60 Å
O ×2 at 0.9513 0.3497 0.3491; neighbours 2 P at 1.57–1.61 Å
Volume 106.5 Å³ per formula unit, formation energy −491 kcal/mol

---

CrPO4
Space group P2_1/c (No. 14), 48 atoms in the conventional cell
Cell: a = 5.462 Å, b = 11.308 Å, c = 9.388 Å, β = 90.64 °
Cr ×4 at 0.8599 0.1016 0.2534; neighbours 6 O at 1.93–2.05 Å
Cr ×4 at 0.6443 0.6148 0.0063; neighbours 6 O at 1.87–2.04 Å
P ×4 at 0.9114 0.3674 0.0935; neighbours 4 O at 1.47–1.57 Å
P ×4 at 0.5877 0.6220 0.3417; neighbours 4 O at 1.50–1.61 Å
O ×4 at 0.0138 0.1575 0.4404; neighbours 1 P at 1.57 Å, 2 Cr at 1.99–2.04 Å
O ×4 at 0.8681 0.9409 0.3474; neighbours 1 P at 1.56 Å, 2 Cr at 2.02–2.04 Å
O ×4 at 0.8291 0.5581 0.3275; neighbours 1 P at 1.51 Å, 1 Cr at 1.93 Å
O ×4 at 0.8683 0.2613 0.1801; neighbours 1 P at 1.47 Å, 1 Cr at 1.93 Å
O ×4 at 0.6759 0.4437 0.0738; neighbours 1 P at 1.56 Å, 2 Cr at 2.01–2.04 Å
O ×4 at 0.4837 0.6504 0.1840; neighbours 1 P at 1.61 Å, 2 Cr at 1.94–2.05 Å
O ×4 at 0.6140 0.7349 0.4253; neighbours 1 P at 1.50 Å, 1 Cr at 1.87 Å
O ×4 at 0.6322 0.0496 0.1083; neighbours 1 P at 1.53 Å, 1 Cr at 1.93 Å
Volume 72.5 Å³ per formula unit, formation energy −332 kcal/mol

---

CrP3O9
Space group Cc (No. 9), 52 atoms in the conventional cell
Cell: a = 11.239 Å, b = 6.489 Å, c = 9.504 Å, β = 90.27 °
Cr ×4 at 0.8342 0.5011 0.5001; neighbours 6 O at 1.96 Å
P ×4 at 0.8884 0.1748 0.2502; neighbours 4 O at 1.48–1.59 Å
P ×4 at 0.6444 0.5812 0.2480; neighbours 4 O at 1.48–1.59 Å
P ×4 at 0.9696 0.7440 0.2520; neighbours 4 O at 1.48–1.59 Å
O ×4 at 0.3794 0.4324 0.2508; neighbours 2 P at 1.58 Å
O ×4 at 0.0277 0.2160 0.2491; neighbours 2 P at 1.58 Å
O ×4 at 0.9592 0.6293 0.3863; neighbours 1 P at 1.48 Å, 1 Cr at 1.96 Å
O ×4 at 0.9565 0.6250 0.1197; neighbours 1 P at 1.48 Å, 1 Cr at 1.96 Å
O ×4 at 0.8345 0.7500 0.6171; neighbours 1 P at 1.48 Å, 1 Cr at 1.96 Å
O ×4 at 0.8373 0.7483 0.8838; neighbours 1 P at 1.48 Å, 1 Cr at 1.96 Å
O ×4 at 0.7068 0.6204 0.1135; neighbours 1 P at 1.48 Å, 1 Cr at 1.96 Å
O ×4 at 0.7108 0.6235 0.3801; neighbours 1 P at 1.48 Å, 1 Cr at 1.96 Å
O ×4 at 0.0954 0.8517 0.2502; neighbours 2 P at 1.58 Å
Volume 173.3 Å³ per formula unit, formation energy −728 kcal/mol

---

CrPO4
Space group C2/m (No. 12), 24 atoms in the conventional cell
Cell: a = 5.984 Å, b = 7.289 Å, c = 6.060 Å, β = 99.60 °
Cr ×4 at 0.7500 0.7500 0.5000; neighbours 6 O at 1.98–2.04 Å
P ×4 at 0.3463 0.0000 0.2014; neighbours 4 O at 1.45–1.62 Å
O ×4 at 0.1770 0.0000 0.3843; neighbours 1 P at 1.62 Å, 2 Cr at 1.98 Å
O ×8 at 0.5286 0.1830 0.7094; neighbours 1 P at 1.58 Å, 2 Cr at 1.98–2.04 Å
O ×4 at 0.2505 0.0000 0.9649; neighbours 1 P at 1.45 Å
Volume 65.2 Å³ per formula unit, formation energy −309 kcal/mol

---

CrP4O12
Space group C2/c (No. 15), 68 atoms in the conventional cell
Cell: a = 7.907 Å, b = 11.010 Å, c = 9.148 Å, β = 92.21 °
Cr ×4 at 0.0000 0.3811 0.2500; neighbours 6 O at 1.82–1.94 Å
P ×8 at 0.2355 0.5410 0.0271; neighbours 4 O at 1.49–1.58 Å
P ×8 at 0.0543 0.1719 0.0377; neighbours 4 O at 1.44–1.62 Å
O ×8 at 0.3003 0.4275 0.9417; neighbours 2 P at 1.57–1.59 Å
O ×8 at 0.1224 0.4969 0.6462; neighbours 1 P at 1.50 Å, 1 Cr at 1.93 Å
O ×8 at 0.1146 0.7383 0.6577; neighbours 1 P at 1.54 Å, 1 Cr at 1.82 Å
O ×8 at 0.0226 0.2136 0.8899; neighbours 1 P at 1.44 Å
O ×8 at 0.1650 0.3754 0.4117; neighbours 1 P at 1.49 Å, 1 Cr at 1.94 Å
O ×8 at 0.6027 0.4004 0.8952; neighbours 2 P at 1.58–1.62 Å
Volume 198.9 Å³ per formula unit, formation energy −874 kcal/mol

---

CrPO10
Space group Cc (No. 9), 96 atoms in the conventional cell
Cell: a = 9.227 Å, b = 6.515 Å, c = 24.436 Å, β = 98.24 °
Cr ×4 at 0.4134 0.8492 0.0823; neighbours 4 O at 1.58–1.84 Å
Cr ×4 at 0.5279 0.0020 0.3148; neighbours 5 O at 1.57–1.96 Å
P ×4 at 0.6313 0.4103 0.4300; neighbours 4 O at 1.44–1.62 Å
P ×4 at 0.8922 0.1110 0.1919; neighbours 4 O at 1.49–1.67 Å
O ×4 at 0.7315 0.9820 0.3506; neighbours 1 O at 1.30 Å, 1 Cr at 1.96 Å
O ×4 at 0.8108 0.4449 0.5827; neighbours 1 Cr at 1.64 Å
O ×4 at 0.9815 0.0574 0.2457; neighbours 1 P at 1.49 Å
O ×4 at 0.8302 0.1847 0.0417; neighbours 1 Cr at 1.58 Å
O ×4 at 0.5344 0.2551 0.0492; neighbours 1 O at 1.17 Å
O ×4 at 0.5585 0.0702 0.5585; neighbours 1 Cr at 1.62 Å
O ×4 at 0.8628 0.3480 0.4437; neighbours 2 O at 1.49 Å
O ×4 at 0.4664 0.7370 0.1515; neighbours 1 P at 1.52 Å, 1 Cr at 1.84 Å
O ×4 at 0.9046 0.3471 0.3266; neighbours 1 Cr at 1.58 Å
O ×4 at 0.7793 0.5437 0.4331; neighbours 1 O at 1.49 Å, 1 P at 1.61 Å
O ×4 at 0.4980 0.0906 0.2543; neighbours 1 Cr at 1.57 Å
O ×4 at 0.5990 0.3665 0.3651; neighbours 1 O at 1.47 Å, 1 P at 1.60 Å
O ×4 at 0.6967 0.1646 0.8149; neighbours 1 O at 1.30 Å, 1 Cr at 1.90 Å
O ×4 at 0.0115 0.0222 0.9574; neighbours 1 P at 1.44 Å
O ×4 at 0.6717 0.3049 0.1600; neighbours 1 O at 1.34 Å
O ×4 at 0.4871 0.2051 0.3631; neighbours 1 O at 1.47 Å, 1 Cr at 1.85 Å
O ×4 at 0.7579 0.2627 0.2075; neighbours 1 O at 1.34 Å, 1 P at 1.67 Å
O ×4 at 0.4211 0.3013 0.0618; neighbours 1 O at 1.17 Å
O ×4 at 0.7356 0.2265 0.4570; neighbours 1 O at 1.49 Å, 1 P at 1.62 Å
O ×4 at 0.8254 0.0905 0.6699; neighbours 1 P at 1.52 Å
Volume 181.7 Å³ per formula unit, formation energy −219 kcal/mol